Bi2Sn2O7 polymorphs (calculated, ±7 meV/atom)

1) P3_1, 151.5 Å³ per formula unit, energy above the lowest 0 meV/atom; a = 7.536 Å, c = 36.963 Å
   Sn: 6 O at 2.01–2.09 Å
   Bi: 5 to 6 O at 2.13–2.87 Å
   O: 1 to 4 Bi at 2.13–2.87 Å, 0 to 2 Sn at 2.01–2.09 Å
2) Fd-3m, 147.0 Å³ per formula unit, energy above the lowest 25 meV/atom; a = 10.555 Å
   Sn: 6 O at 2.05 Å
   Bi: 8 O at 2.29–2.58 Å
   O: 2 to 4 Bi at 2.29–2.58 Å, 0 to 2 Sn at 2.05 Å

* * *

Mg14BiSnO16 polymorphs

A) Pm, 373.9 Å³ per formula unit, relative energy 66 meV/atom
   Mg: 4 to 6 O at 1.91–2.30 Å
   Sn: 4 O at 2.12–2.14 Å
   Bi: 4 O at 2.24–2.66 Å
   O: 2 to 6 Mg at 1.91–2.30 Å, 0 to 2 Bi at 2.24–2.66 Å, 0 to 2 Sn at 2.12–2.14 Å

B) Amm2, 372.0 Å³ per formula unit, relative energy 0 meV/atom
   Mg: 5 to 6 O at 1.97–2.40 Å
   Sn: 4 O at 2.17–2.27 Å
   Bi: 4 O at 2.26–2.38 Å
   O: 3 to 6 Mg at 1.97–2.40 Å, 0 to 2 Sn at 2.17–2.27 Å, 0 to 2 Bi at 2.26–2.38 Å

* * *

Crystal structures (±0.05 eV per atom)

Bi2Sn2O7
Space group Fd-3m (No. 227), 88 atoms in the conventional cell, origin choice 2
Cell: a = 10.555 Å
Sn ×16 at 0.2500 0.2500 0.0000
Bi ×16 at 0.7500 0.7500 0.5000
O ×8 at 0.3750 0.8750 0.8750
O ×48 at 0.1250 0.3311 0.1250
Volume 147.0 Å³ per formula unit, formation energy -17.80 eV per formula unit
Same arrangement of atoms: La2Pr2O7, La2Zr2O7, In2Pt2O7, Pb2Sb2O7

KNaBi2O6
Space group P4/mmm (No. 123), 10 atoms in the conventional cell
Cell: a = 4.119 Å, c = 8.234 Å
K ×1 at 0.0000 0.0000 0.5000
Na ×1 at 0.0000 0.0000 0.0000
Bi ×2 at 0.5000 0.5000 0.7518
O ×4 at 0.0000 0.5000 0.7578
O ×1 at 0.5000 0.5000 0.5000
O ×1 at 0.5000 0.5000 0.0000
Volume 139.7 Å³ per formula unit, formation energy -11.25 eV per formula unit
Same arrangement of atoms: KNaW2O6, BaSrFe2O6, BaCe2EuO6, KNaMg2F6

Ba11Cu4Bi9O29
Space group P1 (No. 1), 53 atoms in the conventional cell
Cell: a = 5.497 Å, b = 12.175 Å, c = 13.999 Å, α = 85.04 °, β = 78.72 °, γ = 89.09 °
Ba ×1 at 0.4649 0.2585 0.0560
Ba ×1 at 0.5331 0.7373 0.9422
Ba ×1 at 0.3197 0.4386 0.4091
Ba ×1 at 0.7109 0.5637 0.5998
Ba ×1 at 0.9272 0.0444 0.1278
Ba ×1 at 0.0633 0.9535 0.8693
Ba ×1 at 0.1461 0.3601 0.7074
Ba ×1 at 0.8582 0.6417 0.2983
Ba ×1 at 0.3951 0.8428 0.2061
Ba ×1 at 0.5926 0.1634 0.7930
Ba ×1 at 0.0097 0.4871 0.9882
Cu ×1 at 0.4946 0.9993 0.9966
Cu ×1 at 0.9641 0.7832 0.0721
Cu ×1 at 0.0204 0.2168 0.9269
Cu ×1 at 0.5387 0.4217 0.8536
Bi ×1 at 0.7683 0.9271 0.3971
Bi ×1 at 0.2179 0.0715 0.6051
Bi ×1 at 0.8578 0.3139 0.2440
Bi ×1 at 0.1895 0.6756 0.7540
Bi ×1 at 0.2770 0.7273 0.4790
Bi ×1 at 0.7783 0.2799 0.5191
Bi ×1 at 0.3601 0.1156 0.3237
Bi ×1 at 0.6453 0.8917 0.6755
Bi ×1 at 0.4407 0.5524 0.1526
O ×1 at 0.9464 0.2732 0.1017
O ×1 at 0.0629 0.7118 0.8956
O ×1 at 0.8089 0.4439 0.4414
O ×1 at 0.2431 0.5646 0.5607
O ×1 at 0.6567 0.7341 0.4729
O ×1 at 0.1517 0.2720 0.5324
O ×1 at 0.6662 0.3461 0.6525
O ×1 at 0.3195 0.6565 0.3458
O ×1 at 0.3837 0.0702 0.1845
O ×1 at 0.6069 0.9361 0.8158
O ×1 at 0.2334 0.8877 0.0350
O ×1 at 0.2536 0.1050 0.9617
O ×1 at 0.7507 0.1115 0.9610
O ×1 at 0.7322 0.8915 0.0343
O ×1 at 0.7419 0.0961 0.3203
O ×1 at 0.2606 0.8993 0.6777
O ×1 at 0.3285 0.5193 0.7940
O ×1 at 0.8046 0.4760 0.1938
O ×1 at 0.1769 0.6788 0.1191
O ×1 at 0.2877 0.3152 0.8894
O ×1 at 0.8110 0.3410 0.8789
O ×1 at 0.6849 0.6848 0.1195
O ×1 at 0.3967 0.9248 0.3869
O ×1 at 0.5889 0.0834 0.6121
O ×1 at 0.8852 0.8605 0.2657
O ×1 at 0.1066 0.1378 0.7371
O ×1 at 0.4713 0.2907 0.2646
O ×1 at 0.5627 0.7203 0.7358
O ×1 at 0.5032 0.5009 0.0133
Volume 915.3 Å³ per formula unit, formation energy -103.17 eV per formula unit

Pr4CrS7
Space group P1 (No. 1), 24 atoms in the conventional cell
Cell: a = 6.858 Å, b = 9.518 Å, c = 9.831 Å, α = 61.06 °, β = 89.18 °, γ = 87.79 °
Pr ×1 at 0.6985 0.2601 0.3359
Pr ×1 at 0.1935 0.7339 0.6624
Pr ×1 at 0.7193 0.7667 0.3806
Pr ×1 at 0.6868 0.8408 0.7825
Pr ×1 at 0.2821 0.2520 0.6179
Pr ×1 at 0.8067 0.3774 0.8469
Pr ×1 at 0.2018 0.1553 0.2236
Pr ×1 at 0.2568 0.6154 0.1533
Cr ×1 at 0.5032 0.0087 0.0017
Cr ×1 at 0.0131 0.9924 0.9955
S ×1 at 0.9107 0.9546 0.5059
S ×1 at 0.9796 0.5782 0.9304
S ×1 at 0.4231 0.0354 0.5003
S ×1 at 0.0212 0.5361 0.5655
S ×1 at 0.4740 0.4132 0.0728
S ×1 at 0.5217 0.4813 0.4044
S ×1 at 0.0625 0.3493 0.3474
S ×1 at 0.5640 0.6314 0.6761
S ×1 at 0.7680 0.7893 0.0845
S ×1 at 0.6838 0.1516 0.7544
S ×1 at 0.2229 0.2182 0.9133
S ×1 at 0.8176 0.1005 0.1409
S ×1 at 0.3245 0.8602 0.2460
S ×1 at 0.2567 0.8978 0.8577
Volume 280.6 Å³ per formula unit, formation energy -24.48 eV per formula unit

BaMgAl3H2P2O14
Space group Cm (No. 8), 46 atoms in the conventional cell
Cell: a = 12.361 Å, b = 6.767 Å, c = 6.968 Å, β = 121.21 °
Ba ×2 at 0.4927 0.5000 0.9867
Mg ×2 at 0.4640 0.0000 0.3697
Al ×2 at 0.4833 0.5000 0.4220
Al ×4 at 0.2706 0.2556 0.0165
P ×2 at 0.2093 0.5000 0.3058
P ×2 at 0.2904 0.0000 0.6513
H ×2 at 0.2123 0.5000 0.7193
H ×2 at 0.2602 0.0000 0.2424
O ×2 at 0.1353 0.5000 0.4233
O ×2 at 0.3814 0.0000 0.5665
O ×2 at 0.3518 0.5000 0.4843
O ×2 at 0.1520 0.0000 0.4518
O ×4 at 0.1781 0.6826 0.1509
O ×4 at 0.3123 0.1811 0.8047
O ×2 at 0.2305 0.5000 0.8741
O ×2 at 0.2707 0.0000 0.1130
O ×4 at 0.0865 0.0999 0.7288
O ×4 at 0.4291 0.7092 0.2449
Volume 249.2 Å³ per formula unit, formation energy -60.10 eV per formula unit

HoH18C3S3O18F9
Space group P6_3/m (No. 176), 104 atoms in the conventional cell
Cell: a = 13.688 Å, c = 7.218 Å
Ho ×2 at 0.6667 0.3333 0.7500
H ×12 at 0.4558 0.3548 0.8579
H ×12 at 0.4965 0.1323 0.9601
H ×12 at 0.5113 0.2350 0.0730
C ×6 at 0.2223 0.9960 0.7500
S ×6 at 0.3208 0.9422 0.7500
O ×6 at 0.4931 0.3468 0.7500
O ×12 at 0.5492 0.2112 0.9858
O ×6 at 0.2482 0.8209 0.7500
O ×12 at 0.3848 0.9865 0.9190
F ×6 at 0.2798 0.1079 0.7500
F ×12 at 0.1576 0.9603 0.8993
Volume 585.7 Å³ per formula unit, formation energy -77.10 eV per formula unit
Same arrangement of atoms: LuH18C3S3O18F9, GdH18C3S3O18F9, YH18C3S3O18F9, LaH18C3S3O18F9

* * *

Crystal structures (±0.03 eV per atom)

Sr10Ca4Cu10Bi11O40
Space group P-1 (No. 2), 75 atoms in the conventional cell
Cell: a = 8.482 Å, b = 8.534 Å, c = 16.476 Å, α = 104.05 °, β = 104.68 °, γ = 90.69 °
Sr ×2 at 0.6108 0.1081 0.7208; neighbours 9 O at 2.60–2.89 Å
Sr ×2 at 0.2084 0.3064 0.7187; neighbours 9 O at 2.57–2.81 Å
Sr ×2 at 0.8092 0.5020 0.7177; neighbours 9 O at 2.62–2.81 Å
Sr ×2 at 0.4064 0.7012 0.7186; neighbours 9 O at 2.57–2.92 Å
Sr ×2 at 0.0063 0.8997 0.7117; neighbours 9 O at 2.54–2.81 Å
Ca ×2 at 0.0984 0.2021 0.5018; neighbours 8 O at 2.42–2.52 Å
Ca ×2 at 0.7009 0.4026 0.4993; neighbours 8 O at 2.42–2.53 Å
Cu ×2 at 0.6523 0.7479 0.6040; neighbours 4 O at 1.88–1.92 Å
Cu ×2 at 0.2506 0.9491 0.6044; neighbours 4 O at 1.89–1.92 Å
Cu ×2 at 0.8543 0.1505 0.6039; neighbours 5 O at 1.89–2.46 Å
Cu ×2 at 0.4516 0.3521 0.6051; neighbours 5 O at 1.89–2.46 Å
Cu ×2 at 0.0510 0.5490 0.6033; neighbours 4 O at 1.89–1.91 Å
Bi ×2 at 0.8451 0.9184 0.8955; neighbours 3 O at 2.01–2.19 Å
Bi ×2 at 0.3433 0.0606 0.8990; neighbours 3 O at 2.02–2.21 Å
Bi ×2 at 0.9891 0.3038 0.8948; neighbours 4 O at 2.04–2.90 Å
Bi ×2 at 0.5985 0.4922 0.8984; neighbours 3 O at 2.06–2.40 Å
Bi ×2 at 0.2042 0.6709 0.8957; neighbours 4 O at 2.04–2.85 Å
Bi ×1 at 0.5000 0.0000 0.5000; neighbours 8 O at 2.45–2.50 Å
O ×2 at 0.7398 0.8216 0.7684; neighbours 1 Bi at 2.01 Å, 4 Sr at 2.77–2.89 Å
O ×2 at 0.3273 0.0366 0.7720; neighbours 1 Bi at 2.02 Å, 4 Sr at 2.77–2.92 Å
O ×2 at 0.9439 0.2267 0.7632; neighbours 1 Bi at 2.04 Å, 1 Cu at 2.46 Å, 4 Sr at 2.66–2.84 Å
O ×2 at 0.5349 0.4233 0.7647; neighbours 1 Bi at 2.06 Å, 1 Cu at 2.46 Å, 4 Sr at 2.74–2.81 Å
O ×2 at 0.1183 0.6248 0.7643; neighbours 1 Bi at 2.04 Å, 4 Sr at 2.66–2.85 Å
O ×2 at 0.7734 0.1501 0.8875; neighbours 2 Bi at 2.10–2.20 Å, 1 Sr at 2.68 Å
O ×2 at 0.3169 0.4521 0.8845; neighbours 2 Bi at 2.10–2.35 Å, 1 Sr at 2.63 Å
O ×2 at 0.8736 0.5155 0.8860; neighbours 2 Bi at 2.08–2.40 Å, 1 Sr at 2.66 Å
O ×2 at 0.4126 0.8229 0.8921; neighbours 2 Bi at 2.10–2.20 Å, 1 Sr at 2.78 Å
O ×2 at 0.0862 0.9760 0.8800; neighbours 4 Bi at 2.19–2.90 Å, 1 Sr at 2.60 Å
O ×2 at 0.7490 0.9496 0.6018; neighbours 2 Cu at 1.91 Å, 1 Bi at 2.46 Å, 1 Ca at 2.52 Å, 2 Sr at 2.57–2.64 Å
O ×2 at 0.3520 0.1478 0.6022; neighbours 2 Cu at 1.90 Å, 1 Bi at 2.47 Å, 1 Ca at 2.48 Å, 2 Sr at 2.63 Å
O ×2 at 0.9489 0.3483 0.5995; neighbours 2 Cu at 1.89 Å, 2 Ca at 2.42–2.45 Å, 2 Sr at 2.62–2.65 Å
O ×2 at 0.5505 0.5497 0.6028; neighbours 2 Cu at 1.88 Å, 2 Ca at 2.47–2.49 Å, 2 Sr at 2.61 Å
O ×2 at 0.1540 0.7479 0.6035; neighbours 2 Cu at 1.89 Å, 2 Ca at 2.46–2.50 Å, 2 Sr at 2.54–2.58 Å
O ×2 at 0.1507 0.3519 0.4015; neighbours 2 Cu at 1.90 Å, 2 Ca at 2.42 Å, 2 Sr at 2.57–2.65 Å
O ×2 at 0.7486 0.5504 0.3955; neighbours 2 Cu at 1.90 Å, 2 Ca at 2.46 Å, 2 Sr at 2.57 Å
O ×2 at 0.3503 0.7526 0.3994; neighbours 2 Cu at 1.92 Å, 1 Bi at 2.45 Å, 1 Ca at 2.48 Å, 2 Sr at 2.62 Å
O ×2 at 0.9494 0.9529 0.3995; neighbours 2 Cu at 1.89 Å, 2 Ca at 2.43–2.46 Å, 2 Sr at 2.56–2.64 Å
O ×2 at 0.5464 0.1480 0.3937; neighbours 2 Cu at 1.92 Å, 1 Bi at 2.50 Å, 1 Ca at 2.53 Å, 2 Sr at 2.60 Å
Volume 1115.8 Å³ per formula unit, formation energy -136.56 eV per formula unit

SrCaDyBiO6
Space group P1 (No. 1), 40 atoms in the conventional cell
Cell: a = 8.269 Å, b = 8.279 Å, c = 8.335 Å, α = 90.23 °, β = 90.10 °, γ = 90.17 °
Sr ×1 at 0.4809 0.5001 0.9870; neighbours 10 O at 2.51–3.19 Å
Sr ×1 at 0.5190 0.9988 0.5004; neighbours 10 O at 2.53–3.02 Å
Sr ×1 at 0.9870 0.4992 0.5050; neighbours 8 O at 2.43–3.33 Å
Sr ×1 at 0.9760 0.5014 0.9933; neighbours 10 O at 2.56–3.17 Å
Ca ×1 at 0.0251 0.0001 0.4637; neighbours 8 O at 2.44–2.94 Å
Ca ×1 at 0.5164 0.0019 0.0061; neighbours 6 O at 2.30–2.80 Å
Ca ×1 at 0.0512 0.9998 0.0030; neighbours 6 O at 2.34–2.64 Å
Ca ×1 at 0.4508 0.4997 0.5055; neighbours 7 O at 2.34–3.12 Å
Dy ×1 at 0.2560 0.7476 0.2469; neighbours 6 O at 2.22–2.26 Å
Dy ×1 at 0.2458 0.2455 0.7478; neighbours 6 O at 2.20–2.26 Å
Dy ×1 at 0.7503 0.7553 0.7504; neighbours 6 O at 2.21–2.24 Å
Dy ×1 at 0.7504 0.2508 0.2514; neighbours 6 O at 2.22–2.28 Å
Bi ×1 at 0.7480 0.2460 0.7522; neighbours 6 O at 2.07–2.10 Å
Bi ×1 at 0.7516 0.7525 0.2521; neighbours 6 O at 2.07–2.10 Å
Bi ×1 at 0.2544 0.2502 0.2476; neighbours 6 O at 2.06–2.11 Å
Bi ×1 at 0.2473 0.7523 0.7478; neighbours 6 O at 2.06–2.11 Å
O ×1 at 0.3073 0.8101 0.9881; neighbours 1 Bi at 2.11 Å, 1 Dy at 2.26 Å, 2 Ca at 2.35–2.64 Å, 1 Sr at 2.94 Å
O ×1 at 0.3038 0.1894 0.0071; neighbours 1 Bi at 2.11 Å, 1 Dy at 2.26 Å, 2 Ca at 2.35–2.61 Å, 1 Sr at 2.96 Å
O ×1 at 0.6982 0.7165 0.0114; neighbours 1 Bi at 2.07 Å, 1 Dy at 2.24 Å, 2 Sr at 2.54–2.91 Å, 1 Ca at 2.80 Å
O ×1 at 0.6919 0.2835 0.9936; neighbours 1 Bi at 2.09 Å, 1 Dy at 2.22 Å, 2 Sr at 2.51–2.96 Å, 1 Ca at 2.74 Å
O ×1 at 0.2823 0.0080 0.3072; neighbours 1 Bi at 2.08 Å, 1 Dy at 2.22 Å, 1 Ca at 2.50 Å, 1 Sr at 2.53 Å
O ×1 at 0.6784 0.9921 0.2302; neighbours 1 Bi at 2.08 Å, 1 Dy at 2.23 Å, 1 Ca at 2.30 Å, 1 Sr at 2.61 Å
O ×1 at 0.2574 0.9899 0.6747; neighbours 1 Bi at 2.06 Å, 1 Dy at 2.20 Å, 1 Ca at 2.60 Å, 1 Sr at 2.61 Å
O ×1 at 0.6716 0.0089 0.7773; neighbours 1 Bi at 2.07 Å, 1 Dy at 2.21 Å, 1 Ca at 2.30 Å, 1 Sr at 2.63 Å
O ×1 at 0.9943 0.8128 0.2055; neighbours 1 Bi at 2.10 Å, 1 Dy at 2.26 Å, 2 Ca at 2.34–2.66 Å, 1 Sr at 3.12 Å
O ×1 at 0.0091 0.7850 0.8168; neighbours 1 Bi at 2.07 Å, 1 Dy at 2.22 Å, 1 Ca at 2.38 Å, 1 Sr at 2.79 Å
O ×1 at 0.0120 0.1917 0.2123; neighbours 1 Bi at 2.08 Å, 1 Dy at 2.24 Å, 2 Ca at 2.38–2.64 Å, 1 Sr at 3.17 Å
O ×1 at 0.9874 0.2097 0.8231; neighbours 1 Bi at 2.09 Å, 1 Dy at 2.25 Å, 1 Ca at 2.36 Å, 1 Sr at 2.80 Å
O ×1 at 0.2045 0.6964 0.5053; neighbours 1 Bi at 2.10 Å, 1 Dy at 2.24 Å, 1 Sr at 2.43 Å, 2 Ca at 2.61–2.94 Å
O ×1 at 0.2053 0.3023 0.4888; neighbours 1 Bi at 2.09 Å, 1 Dy at 2.24 Å, 1 Sr at 2.44 Å, 2 Ca at 2.61–2.91 Å
O ×1 at 0.8116 0.7988 0.4925; neighbours 1 Bi at 2.10 Å, 1 Dy at 2.24 Å, 1 Ca at 2.44 Å, 2 Sr at 2.88–2.94 Å
O ×1 at 0.8116 0.2016 0.5132; neighbours 1 Bi at 2.09 Å, 1 Dy at 2.28 Å, 1 Ca at 2.47 Å, 2 Sr at 2.86–2.94 Å
O ×1 at 0.2215 0.4892 0.1804; neighbours 1 Bi at 2.08 Å, 1 Dy at 2.23 Å, 3 Sr at 2.56–3.33 Å
O ×1 at 0.8191 0.5111 0.2660; neighbours 1 Bi at 2.08 Å, 1 Dy at 2.23 Å, 2 Sr at 2.43–2.62 Å
O ×1 at 0.2197 0.5079 0.8014; neighbours 1 Bi at 2.09 Å, 1 Dy at 2.23 Å, 3 Sr at 2.57–3.13 Å, 1 Ca at 3.12 Å
O ×1 at 0.8012 0.4912 0.7324; neighbours 1 Bi at 2.08 Å, 1 Dy at 2.23 Å, 2 Sr at 2.44–2.61 Å
O ×1 at 0.5132 0.6992 0.3143; neighbours 1 Bi at 2.09 Å, 1 Dy at 2.24 Å, 1 Ca at 2.36 Å, 2 Sr at 2.92–3.19 Å
O ×1 at 0.4890 0.7040 0.7023; neighbours 1 Bi at 2.07 Å, 1 Dy at 2.24 Å, 1 Ca at 2.37 Å, 2 Sr at 2.92–2.98 Å
O ×1 at 0.4925 0.3017 0.3023; neighbours 1 Bi at 2.06 Å, 1 Dy at 2.22 Å, 1 Ca at 2.38 Å, 2 Sr at 3.02–3.11 Å
O ×1 at 0.5070 0.2977 0.6937; neighbours 1 Bi at 2.10 Å, 1 Dy at 2.25 Å, 1 Ca at 2.34 Å, 2 Sr at 2.95–2.97 Å
Volume 142.6 Å³ per formula unit, formation energy -26.92 eV per formula unit

* * *

SrBi5O9 polymorphs (±2 kcal/mol)

a) P1, 254.4 Å³ per formula unit, relative energy 6.4 kcal/mol
   Sr: 8 O at 2.53–2.91 Å
   Bi: 4 to 6 O at 2.02–2.76 Å
   O: 2 to 4 Bi at 2.02–2.76 Å, 0 to 2 Sr at 2.53–2.91 Å
b) P1, 256.0 Å³ per formula unit, relative energy 0.0 kcal/mol
   Sr: 8 O at 2.48–2.87 Å
   Bi: 4 to 6 O at 2.03–2.90 Å
   O: 2 to 3 Bi at 2.03–2.90 Å, 0 to 2 Sr at 2.48–2.87 Å

* * *

Sr6Bi2O11 polymorphs (±3 kcal/mol)

1) P4/nmm, 327.0 Å³ per formula unit, relative energy 42.7 kcal/mol
   Sr: 5 to 8 O at 2.26–3.09 Å
   Bi: 5 to 6 O at 1.99–2.10 Å
   O: 1 Bi at 1.99–2.10 Å, 1 to 5 Sr at 2.26–3.09 Å

2) P-1, 315.6 Å³ per formula unit, relative energy 0.0 kcal/mol
   Sr: 5 to 8 O at 2.35–3.37 Å
   Bi: 5 to 6 O at 2.02–2.11 Å
   O: 1 Bi at 2.02–2.11 Å, 3 to 4 Sr at 2.35–3.37 Å

* * *

Sr5Bi3 polymorphs (±7 meV/atom)

1) P6_3/mcm, 298.1 Å³ per formula unit, energy above the lowest 0 meV/atom
   Sr: 6 Bi at 3.50 Å, 8 Sr at 3.72–4.11 Å
   Sr: 5 Bi at 3.30–3.95 Å, 10 Sr at 4.11–4.44 Å
   Bi: 9 Sr at 3.30–3.95 Å

2) Pnma, 301.0 Å³ per formula unit, energy above the lowest 15 meV/atom
   Sr: 5 Bi at 3.23–4.04 Å, 9 Sr at 3.85–4.55 Å
   Sr: 6 Bi at 3.36–4.09 Å, 8 Sr at 3.91–4.73 Å
   Sr: 5 Bi at 3.43–3.49 Å, 8 Sr at 3.85–4.38 Å
   Sr: 5 Bi at 3.27–3.66 Å, 10 Sr at 3.85–4.73 Å
   Bi: 8 Sr at 3.23–4.09 Å
   Bi: 9 Sr at 3.48–4.04 Å